# Relaxed crystal structures (calculated, ±5 kJ/mol per atom)

### NaH6TeO6F
Space group R3 (No. 146), 45 atoms in the conventional cell
Cell: a = 5.980 Å, c = 13.392 Å
Na ×3 at 0.6667 0.3333 0.7111; neighbours 6 O at 2.34–2.62 Å, 1 F at 2.38 Å
Te ×3 at 0.6667 0.3333 0.3360; neighbours 6 O at 1.91 Å
H ×9 at 0.2100 0.3535 0.8076; neighbours 1 O at 0.98 Å
H ×9 at 0.8887 0.2957 0.9132; neighbours 1 O at 1.01 Å
O ×9 at 0.3179 0.3927 0.7475; neighbours 1 H at 0.98 Å, 1 Te at 1.91 Å, 1 Na at 2.34 Å
O ×9 at 0.0513 0.2857 0.9221; neighbours 1 H at 1.01 Å, 1 Te at 1.91 Å, 1 Na at 2.62 Å
F ×3 at 0.6667 0.3333 0.8887; neighbours 1 Na at 2.38 Å
Volume 138.2 Å³ per formula unit, formation energy −1956 kJ/mol

### CaSnS3
Space group Pm-3m (No. 221), 5 atoms in the conventional cell
Cell: a = 4.925 Å
Ca ×1 at 0.5000 0.5000 0.5000; neighbours 12 S at 3.48 Å
Sn ×1 at 0.0000 0.0000 0.0000; neighbours 6 S at 2.46 Å
S ×3 at 0.0000 0.0000 0.5000; neighbours 2 Sn at 2.46 Å, 4 Ca at 3.48 Å
Volume 119.5 Å³ per formula unit, formation energy −368 kJ/mol

### AlH8C2PCl4
Space group P2_1/c (No. 14), 128 atoms in the conventional cell
Cell: a = 14.146 Å, b = 11.275 Å, c = 12.100 Å, β = 90.14 °
Al ×4 at 0.8720 0.7850 0.0404; neighbours 4 Cl at 2.13–2.14 Å
Al ×4 at 0.3743 0.7412 0.0855; neighbours 4 Cl at 2.13–2.15 Å
P ×4 at 0.3935 0.3634 0.6425; neighbours 2 H at 1.39 Å, 2 C at 1.78 Å
P ×4 at 0.1417 0.6411 0.3490; neighbours 2 H at 1.39 Å, 2 C at 1.78 Å
H ×4 at 0.1491 0.8472 0.3103; neighbours 1 C at 1.09 Å
H ×4 at 0.8664 0.3178 0.0462; neighbours 1 C at 1.09 Å
H ×4 at 0.7061 0.8058 0.3667; neighbours 1 C at 1.09 Å
H ×4 at 0.6148 0.6902 0.9684; neighbours 1 C at 1.09 Å
H ×4 at 0.4118 0.1577 0.6722; neighbours 1 C at 1.09 Å
H ×4 at 0.1270 0.0061 0.7105; neighbours 1 C at 1.09 Å
H ×4 at 0.2392 0.8710 0.8566; neighbours 1 P at 1.39 Å
H ×4 at 0.1027 0.9264 0.9335; neighbours 1 P at 1.39 Å
H ×4 at 0.9740 0.0891 0.2852; neighbours 1 C at 1.09 Å
H ×4 at 0.9641 0.1957 0.6392; neighbours 1 C at 1.09 Å
H ×4 at 0.3908 0.3491 0.8366; neighbours 1 C at 1.09 Å
H ×4 at 0.3491 0.4337 0.5636; neighbours 1 P at 1.39 Å
H ×4 at 0.2812 0.0979 0.2833; neighbours 1 C at 1.09 Å
H ×4 at 0.1331 0.8599 0.6540; neighbours 1 C at 1.09 Å
H ×4 at 0.5100 0.6183 0.3686; neighbours 1 P at 1.39 Å
H ×4 at 0.6193 0.9992 0.7087; neighbours 1 C at 1.09 Å
C ×4 at 0.8881 0.2069 0.6294; neighbours 3 H at 1.09 Å, 1 P at 1.78 Å
C ×4 at 0.8971 0.0852 0.2812; neighbours 3 H at 1.09 Å, 1 P at 1.78 Å
C ×4 at 0.3683 0.2110 0.6170; neighbours 3 H at 1.09 Å, 1 P at 1.78 Å
C ×4 at 0.3577 0.0916 0.2770; neighbours 3 H at 1.09 Å, 1 P at 1.78 Å
Cl ×4 at 0.3769 0.6930 0.9152; neighbours 1 Al at 2.13 Å
Cl ×4 at 0.1301 0.3426 0.6286; neighbours 1 Al at 2.14 Å
Cl ×4 at 0.1333 0.4034 0.9535; neighbours 1 Al at 2.13 Å
Cl ×4 at 0.5048 0.3509 0.3805; neighbours 1 Al at 2.15 Å
Cl ×4 at 0.9976 0.6485 0.6159; neighbours 1 Al at 2.13 Å
Cl ×4 at 0.2471 0.3612 0.3765; neighbours 1 Al at 2.14 Å
Cl ×4 at 0.7500 0.1556 0.8855; neighbours 1 Al at 2.14 Å
Cl ×4 at 0.6234 0.0876 0.3128; neighbours 1 Al at 2.13 Å
Volume 241.2 Å³ per formula unit, formation energy −1157 kJ/mol

### NiYSO7
Space group P2_1 (No. 4), 40 atoms in the conventional cell
Cell: a = 5.840 Å, b = 13.937 Å, c = 6.158 Å, β = 90.23 °
Y ×2 at 0.0430 0.0907 0.2043; neighbours 8 O at 2.26–2.46 Å
Y ×2 at 0.4629 0.4098 0.6984; neighbours 8 O at 2.26–2.44 Å
Ni ×2 at 0.2871 0.9968 0.7486; neighbours 6 O at 1.81–2.17 Å
Ni ×2 at 0.2143 0.5025 0.2498; neighbours 6 O at 1.80–2.17 Å
S ×2 at 0.5446 0.1829 0.9703; neighbours 4 O at 1.45–1.53 Å
S ×2 at 0.9593 0.3176 0.4711; neighbours 4 O at 1.45–1.52 Å
O ×2 at 0.4462 0.2722 0.8933; neighbours 1 S at 1.45 Å, 1 Y at 2.26 Å
O ×2 at 0.0608 0.2281 0.3988; neighbours 1 S at 1.45 Å, 1 Y at 2.26 Å
O ×2 at 0.4058 0.1449 0.1475; neighbours 1 S at 1.46 Å, 1 Y at 2.28 Å
O ×2 at 0.0960 0.3573 0.6491; neighbours 1 S at 1.46 Å, 1 Y at 2.28 Å
O ×2 at 0.5386 0.1106 0.7841; neighbours 1 S at 1.53 Å, 2 Ni at 2.10–2.17 Å
O ×2 at 0.9642 0.3888 0.2833; neighbours 1 S at 1.52 Å, 2 Ni at 2.11–2.17 Å
O ×2 at 0.7808 0.1947 0.0412; neighbours 1 S at 1.45 Å, 1 Y at 2.33 Å
O ×2 at 0.7231 0.3047 0.5392; neighbours 1 S at 1.45 Å, 1 Y at 2.33 Å
O ×2 at 0.0439 0.0727 0.8063; neighbours 2 Ni at 1.81–1.83 Å, 1 Y at 2.46 Å
O ×2 at 0.4557 0.4252 0.3031; neighbours 2 Ni at 1.80–1.83 Å, 1 Y at 2.44 Å
O ×2 at 0.2733 0.0144 0.4578; neighbours 1 Ni at 1.81 Å, 2 Y at 2.31–2.33 Å
O ×2 at 0.2261 0.4853 0.9573; neighbours 1 Ni at 1.82 Å, 2 Y at 2.36 Å
O ×2 at 0.2898 0.9722 0.0396; neighbours 1 Ni at 1.82 Å, 2 Y at 2.33–2.42 Å
O ×2 at 0.2121 0.5287 0.5404; neighbours 1 Ni at 1.83 Å, 2 Y at 2.34–2.41 Å
Volume 125.3 Å³ per formula unit, formation energy −1629 kJ/mol

### NiH2P2O7
Space group P2_1/c (No. 14), 96 atoms in the conventional cell
Cell: a = 8.808 Å, b = 12.796 Å, c = 9.592 Å, β = 106.72 °
Ni ×4 at 0.2492 0.2519 0.2489; neighbours 6 O at 2.01–2.11 Å
Ni ×4 at 0.2503 0.4061 0.5007; neighbours 6 O at 1.96–2.12 Å
P ×4 at 0.0350 0.0461 0.2192; neighbours 4 O at 1.47–1.61 Å
P ×4 at 0.4925 0.2930 0.0647; neighbours 4 O at 1.49–1.58 Å
P ×4 at 0.5379 0.5413 0.7200; neighbours 4 O at 1.47–1.61 Å
P ×4 at 0.0037 0.2122 0.4321; neighbours 4 O at 1.50–1.57 Å
H ×4 at 0.5505 0.3968 0.8362; neighbours 1 O at 0.99 Å
H ×4 at 0.0502 0.9054 0.3454; neighbours 1 O at 0.99 Å
H ×4 at 0.7206 0.2438 0.2024; neighbours 1 O at 0.98 Å
H ×4 at 0.7848 0.2700 0.4729; neighbours 1 O at 0.98 Å
O ×4 at 0.6600 0.6076 0.6783; neighbours 1 P at 1.51 Å, 2 Ni at 2.01–2.09 Å
O ×4 at 0.1579 0.1114 0.1773; neighbours 1 P at 1.51 Å, 2 Ni at 2.01–2.09 Å
O ×4 at 0.1141 0.2839 0.3834; neighbours 1 P at 1.51 Å, 2 Ni at 2.03–2.09 Å
O ×4 at 0.3939 0.5180 0.6009; neighbours 1 P at 1.47 Å, 1 Ni at 1.97 Å
O ×4 at 0.0606 0.1787 0.5878; neighbours 1 P at 1.50 Å, 1 Ni at 2.11 Å
O ×4 at 0.4376 0.3185 0.9063; neighbours 1 P at 1.49 Å, 1 Ni at 2.10 Å
O ×4 at 0.1218 0.9549 0.3164; neighbours 1 H at 0.99 Å, 1 P at 1.55 Å
O ×4 at 0.9665 0.1160 0.3267; neighbours 2 P at 1.57–1.61 Å
O ×4 at 0.8969 0.0163 0.0981; neighbours 1 P at 1.47 Å, 1 Ni at 1.96 Å
O ×4 at 0.3863 0.2194 0.1160; neighbours 1 P at 1.51 Å, 2 Ni at 2.03–2.12 Å
O ×4 at 0.8352 0.2644 0.3947; neighbours 1 H at 0.98 Å, 1 P at 1.57 Å
O ×4 at 0.6228 0.4441 0.8042; neighbours 1 H at 0.99 Å, 1 P at 1.55 Å
O ×4 at 0.4830 0.6048 0.8417; neighbours 2 P at 1.57–1.61 Å
O ×4 at 0.6657 0.2477 0.0981; neighbours 1 H at 0.98 Å, 1 P at 1.58 Å
Volume 129.4 Å³ per formula unit, formation energy −2297 kJ/mol

### Ho3Te3N
Space group P2_1/c (No. 14), 28 atoms in the conventional cell
Cell: a = 8.006 Å, b = 11.755 Å, c = 8.561 Å, β = 108.73 °
Ho ×4 at 0.1052 0.0237 0.8622; neighbours 2 N at 2.24–2.27 Å, 6 Te at 3.13–4.07 Å
Ho ×4 at 0.3380 0.4109 0.7958; neighbours 1 N at 2.19 Å, 5 Te at 2.98–3.17 Å
Ho ×4 at 0.2662 0.7114 0.6563; neighbours 1 N at 2.19 Å, 5 Te at 3.01–3.21 Å
Te ×4 at 0.2761 0.9794 0.5865; neighbours 5 Ho at 2.98–4.07 Å
Te ×4 at 0.0089 0.2654 0.6848; neighbours 6 Ho at 3.01–3.97 Å
Te ×4 at 0.4552 0.3092 0.5172; neighbours 5 Ho at 3.06–3.33 Å
N ×4 at 0.1729 0.5351 0.6243; neighbours 4 Ho at 2.19–2.27 Å
Volume 190.8 Å³ per formula unit, formation energy −1158 kJ/mol

### Co3C10O9
Space group P3_121 (No. 152), 132 atoms in the conventional cell
Cell: a = 9.532 Å, c = 25.298 Å
Co ×6 at 0.0077 0.8587 0.4005; neighbours 4 C at 1.79–1.94 Å, 2 Co at 2.45 Å
Co ×6 at 0.7153 0.6356 0.9143; neighbours 4 C at 1.80–1.93 Å, 2 Co at 2.44 Å
Co ×6 at 0.5915 0.8796 0.0210; neighbours 4 C at 1.79–1.93 Å, 2 Co at 2.44 Å
C ×6 at 0.8138 0.1001 0.1205; neighbours 1 O at 1.14 Å, 1 Co at 1.83 Å
C ×6 at 0.0595 0.2521 0.6869; neighbours 1 C at 1.42 Å, 3 Co at 1.93 Å
C ×6 at 0.5560 0.7606 0.1454; neighbours 1 O at 1.14 Å, 1 Co at 1.84 Å
C ×6 at 0.0231 0.0371 0.4296; neighbours 1 O at 1.14 Å, 1 Co at 1.79 Å
C ×6 at 0.2786 0.7002 0.3200; neighbours 1 O at 1.14 Å, 1 Co at 1.79 Å
C ×6 at 0.1583 0.9679 0.9769; neighbours 1 O at 1.14 Å, 1 Co at 1.80 Å
C ×6 at 0.6499 0.0302 0.9703; neighbours 1 O at 1.14 Å, 1 Co at 1.79 Å
C ×6 at 0.6383 0.7555 0.8846; neighbours 1 O at 1.14 Å, 1 Co at 1.80 Å
C ×6 at 0.5096 0.4562 0.2656; neighbours 1 O at 1.14 Å, 1 Co at 1.83 Å
C ×6 at 0.9392 0.4762 0.5983; neighbours 1 O at 1.14 Å, 1 Co at 1.80 Å
O ×6 at 0.0288 0.1472 0.4496; neighbours 1 C at 1.14 Å
O ×6 at 0.7587 0.1710 0.8012; neighbours 1 C at 1.14 Å
O ×6 at 0.7157 0.2077 0.4847; neighbours 1 C at 1.14 Å
O ×6 at 0.7761 0.7336 0.6705; neighbours 1 C at 1.14 Å
O ×6 at 0.0150 0.4441 0.4318; neighbours 1 C at 1.14 Å
O ×6 at 0.6246 0.8323 0.5129; neighbours 1 C at 1.14 Å
O ×6 at 0.9491 0.5977 0.6077; neighbours 1 C at 1.14 Å
O ×6 at 0.6243 0.3118 0.0357; neighbours 1 C at 1.14 Å
O ×6 at 0.4451 0.3190 0.6051; neighbours 1 C at 1.14 Å
Volume 331.8 Å³ per formula unit, formation energy −1345 kJ/mol

### CePmTl2
Space group Fm-3m (No. 225), 16 atoms in the conventional cell
Cell: a = 7.699 Å
Ce ×4 at 0.5000 0.0000 0.0000; neighbours 8 Tl at 3.33 Å, 6 Pm at 3.85 Å
Pm ×4 at 0.0000 0.5000 0.5000; neighbours 8 Tl at 3.33 Å, 6 Ce at 3.85 Å
Tl ×8 at 0.2500 0.2500 0.2500; neighbours 4 Pm at 3.33 Å, 4 Ce at 3.33 Å
Volume 114.1 Å³ per formula unit, formation energy −212 kJ/mol